## Relaxed crystal structures (calculated, machine-learned potential, ±0.03 eV per atom)

Li2O
Space group Pnma (No. 62), 12 atoms in the conventional cell
Cell: a = 5.042 Å, b = 3.078 Å, c = 5.789 Å
Li ×4 at 0.0115 0.2500 0.1599
Li ×4 at 0.1414 0.2500 0.5796
O ×4 at 0.2454 0.7500 0.3999
Volume 22.5 Å³ per formula unit, formation energy -5.96 eV per formula unit

LiO8
Space group P1 (No. 1), 9 atoms in the conventional cell
Cell: a = 3.538 Å, b = 6.261 Å, c = 6.946 Å, α = 101.79 °, β = 93.87 °, γ = 93.84 °
Li ×1 at 0.0270 0.7352 0.2653
O ×1 at 0.9808 0.8232 0.8066
O ×1 at 0.0710 0.6465 0.7268
O ×1 at 0.0845 0.1529 0.2147
O ×1 at 0.9725 0.3126 0.3156
O ×1 at 0.5026 0.2060 0.6778
O ×1 at 0.5451 0.7749 0.3641
O ×1 at 0.5499 0.2622 0.8550
O ×1 at 0.5089 0.6937 0.1667
Volume 149.8 Å³ per formula unit, formation energy -2.85 eV per formula unit

LiO2
Space group R-3m (No. 166), 9 atoms in the conventional cell
Cell: a = 3.241 Å, c = 9.410 Å
Li ×3 at 0.3333 0.6667 0.1667
O ×6 at 0.6667 0.3333 0.0582
Volume 28.5 Å³ per formula unit, formation energy -0.14 eV per formula unit

LiO8
Space group P1 (No. 1), 9 atoms in the conventional cell
Cell: a = 4.162 Å, b = 5.834 Å, c = 6.040 Å, α = 63.85 °, β = 77.85 °, γ = 88.02 °
Li ×1 at 0.9776 0.9854 0.0226
O ×1 at 0.8747 0.6496 0.2868
O ×1 at 0.1396 0.7444 0.3051
O ×1 at 0.1321 0.3445 0.7114
O ×1 at 0.8758 0.2593 0.6902
O ×1 at 0.3302 0.8156 0.7613
O ×1 at 0.6690 0.1908 0.2284
O ×1 at 0.6052 0.7439 0.7654
O ×1 at 0.3958 0.2666 0.2288
Volume 128.4 Å³ per formula unit, formation energy -1.81 eV per formula unit

LiO8
Space group P-1 (No. 2), 9 atoms in the conventional cell
Cell: a = 3.548 Å, b = 6.187 Å, c = 6.951 Å, α = 101.34 °, β = 95.54 °, γ = 95.07 °
Li ×1 at 0.5000 0.5000 0.5000
O ×2 at 0.0298 0.0254 0.0889
O ×2 at 0.5455 0.4140 0.9567
O ×2 at 0.4427 0.0793 0.5490
O ×2 at 0.9747 0.4567 0.4019
Volume 148.0 Å³ per formula unit, formation energy -2.85 eV per formula unit

Li2O
Space group P1 (No. 1), 102 atoms in the conventional cell
Cell: a = 9.351 Å, b = 10.068 Å, c = 10.591 Å, α = 82.52 °, β = 87.20 °, γ = 83.80 °
Li: neighbours 2 to 4 O at 1.73–2.45 Å
O: neighbours 5 to 8 Li at 1.73–2.45 Å
Volume 28.9 Å³ per formula unit, formation energy -5.73 eV per formula unit

LiO2
Space group Pnnm (No. 58), 6 atoms in the conventional cell
Cell: a = 4.047 Å, b = 4.815 Å, c = 2.771 Å
Li ×2 at 0.0000 0.0000 0.5000
O ×4 at 0.1223 0.5917 0.5000
Volume 27.0 Å³ per formula unit, formation energy -2.94 eV per formula unit

LiO8
Space group P-1 (No. 2), 9 atoms in the conventional cell
Cell: a = 3.540 Å, b = 6.245 Å, c = 6.942 Å, α = 101.40 °, β = 94.38 °, γ = 94.24 °
Li ×1 at 0.5000 0.0000 0.5000
O ×2 at 0.5583 0.4209 0.4513
O ×2 at 0.4559 0.0878 0.0400
O ×2 at 0.0232 0.5246 0.0884
O ×2 at 0.9796 0.9598 0.4012
Volume 149.4 Å³ per formula unit, formation energy -2.85 eV per formula unit